## Mg2Nb2SbO8 polymorphs (calculated, ±2 kcal/mol)

a) P-1, 158.1 Å³ per formula unit, relative energy 0.0 kcal/mol
   Mg: 5 to 6 O at 1.94–2.52 Å
   Nb: 6 O at 1.81–2.29 Å
   Sb: 4 O at 2.05–2.39 Å
   O: 1 to 2 Nb at 1.81–2.29 Å, 0 to 2 Sb at 2.05–2.39 Å, 0 to 3 Mg at 1.94–2.52 Å
b) C2, 155.4 Å³ per formula unit, relative energy 3.7 kcal/mol
   Mg: 6 O at 1.95–2.51 Å
   Nb: 6 O at 1.84–2.31 Å
   Sb: 4 O at 2.05–2.23 Å
   O: 1 to 2 Nb at 1.84–2.31 Å, 0 to 2 Sb at 2.05–2.23 Å, 0 to 3 Mg at 1.95–2.51 Å